Polymorphs of Na6MgHf3Ge2P4O24 (calculated, from a machine-learned potential, ±6 kcal/mol)

1) P1, 523.2 Å³ per formula unit, relative energy 2.9 kcal/mol; a = 8.995 Å, b = 9.010 Å, c = 9.051 Å, α = 119.2 °, β = 90.6 °, γ = 119.9 °
   Na: 6 to 8 O at 2.28–2.94 Å
   Hf: 6 O at 1.97–2.17 Å
   Mg: 6 O at 2.01–2.28 Å
   Ge: 4 O at 1.69–1.76 Å
   P: 4 O at 1.50–1.56 Å
   O: 0 to 1 Ge at 1.69–1.76 Å, 0 to 1 Hf at 1.97–2.17 Å, 0 to 3 Na at 2.28–2.94 Å, 0 to 1 P at 1.50–1.56 Å, 0 to 1 Mg at 2.01–2.28 Å

2) P1, 526.1 Å³ per formula unit, relative energy 0.0 kcal/mol; a = 8.994 Å, b = 8.998 Å, c = 22.498 Å, α = 89.6 °, β = 89.9 °, γ = 60.1 °
   Na: 5 to 8 O at 2.23–3.01 Å
   Hf: 6 O at 1.96–2.19 Å
   Mg: 6 O at 1.95–2.42 Å
   Ge: 4 O at 1.68–1.76 Å
   P: 4 O at 1.49–1.58 Å
   O: 0 to 1 P at 1.49–1.58 Å, 0 to 1 Mg at 1.95–2.42 Å, 0 to 3 Na at 2.23–3.01 Å, 0 to 1 Hf at 1.96–2.19 Å, 0 to 1 Ge at 1.68–1.76 Å


Polymorphs of Hf3Ge (±0.6 kcal/mol)

a) I4/mmm, 79.4 Å³ per formula unit, relative energy 23.4 kcal/mol; a = 4.150 Å, c = 9.225 Å
   Hf (0.000, 0.500, 0.250): 12 Hf at 2.93–4.15 Å, 4 Ge at 3.10 Å
   Hf (0.000, 0.000, 0.500): 4 Ge at 2.93 Å, 12 Hf at 3.10–4.15 Å
   Ge (0.000, 0.000, 0.000): 12 Hf at 2.93–3.10 Å

b) P4_2/n, 80.5 Å³ per formula unit, relative energy 0.0 kcal/mol; a = 10.912 Å, c = 5.405 Å; origin choice 2
   Hf (0.466, 0.569, 0.255): 3 Ge at 2.74–2.90 Å, 11 Hf at 3.04–4.04 Å
   Hf (0.391, 0.222, 0.472): 4 Ge at 2.76–2.83 Å, 12 Hf at 3.08–4.17 Å
   Hf (0.357, 0.667, 0.777): 2 Ge at 2.77–2.83 Å, 13 Hf at 2.96–4.17 Å
   Ge (0.454, 0.209, 0.965): 9 Hf at 2.74–2.90 Å


Crystal structures (±1.2 kcal/mol per atom)

HfGeSe
Space group P4/nmm (No. 129), 6 atoms in the conventional cell, origin choice 2
Cell: a = 3.690 Å, c = 8.141 Å
Hf ×2 at 0.7500 0.7500 0.7369
Ge ×2 at 0.7500 0.2500 0.0000
Se ×2 at 0.2500 0.2500 0.6194
Volume 55.4 Å³ per formula unit, formation energy -77 kcal/mol
Same arrangement of atoms: ZrSiS, ZrGeSe, USiS, HfGeS

---

Li2BaSr
Space group P4/mmm (No. 123), 4 atoms in the conventional cell
Cell: a = 6.113 Å, c = 4.252 Å
Ba ×1 at 0.5000 0.5000 0.0000
Sr ×1 at 0.0000 0.0000 0.0000
Li ×2 at 0.0000 0.5000 0.5000
Volume 158.9 Å³ per formula unit, formation energy 2 kcal/mol

---

ZnTiP2O7
Space group P-1 (No. 2), 22 atoms in the conventional cell
Cell: a = 5.355 Å, b = 6.522 Å, c = 7.374 Å, α = 79.74 °, β = 83.70 °, γ = 72.86 °
Ti ×2 at 0.3037 0.1569 0.1603
Zn ×2 at 0.3162 0.6494 0.6498
P ×2 at 0.2180 0.6844 0.0870
P ×2 at 0.2179 0.1867 0.6030
O ×2 at 0.0989 0.6811 0.9101
O ×2 at 0.3725 0.8494 0.0632
O ×2 at 0.3691 0.4623 0.1779
O ×2 at 0.6177 0.6539 0.4220
O ×2 at 0.0614 0.2136 0.4362
O ×2 at 0.0274 0.2363 0.7782
O ×2 at 0.6260 0.0472 0.3387
Volume 120.9 Å³ per formula unit, formation energy -621 kcal/mol

---

MnP2O7
Space group C2 (No. 5), 20 atoms in the conventional cell
Cell: a = 6.392 Å, b = 7.601 Å, c = 4.391 Å, β = 103.22 °
Mn ×2 at 0.0000 0.1107 0.5000
P ×4 at 0.2025 0.4657 0.9083
O ×2 at 0.0000 0.5527 0.0000
O ×4 at 0.1429 0.2871 0.7705
O ×4 at 0.3716 0.4405 0.2151
O ×4 at 0.2611 0.5985 0.6830
Volume 103.9 Å³ per formula unit, formation energy -510 kcal/mol


HfH8S2O12
Space group Fddd (No. 70), 184 atoms in the conventional cell, origin choice 2
Cell: a = 5.462 Å, b = 11.575 Å, c = 25.791 Å
Hf ×8 at 0.3750 0.3750 0.3750; neighbours 8 O at 2.17 Å
H ×32 at 0.1341 0.3934 0.2754; neighbours 1 O at 0.98 Å
H ×32 at 0.5652 0.0027 0.3084; neighbours 1 O at 0.98 Å
S ×16 at 0.1250 0.1250 0.3190; neighbours 4 O at 1.46–1.48 Å
O ×32 at 0.1578 0.4306 0.3092; neighbours 2 H at 0.98 Å, 1 Hf at 2.17 Å
O ×32 at 0.3426 0.1056 0.2872; neighbours 1 S at 1.46 Å
O ×32 at 0.1568 0.2265 0.3531; neighbours 1 S at 1.48 Å, 1 Hf at 2.17 Å
Volume 203.8 Å³ per formula unit, formation energy -874 kcal/mol

MgHo3
Space group P6_3/mmc (No. 194), 8 atoms in the conventional cell
Cell: a = 6.890 Å, c = 5.533 Å
Ho ×6 at 0.1686 0.3373 0.2500; neighbours 4 Mg at 3.39–3.45 Å, 8 Ho at 3.40–3.49 Å
Mg ×2 at 0.6667 0.3333 0.2500; neighbours 12 Ho at 3.39–3.45 Å
Volume 113.7 Å³ per formula unit, formation energy 0 kcal/mol
Same arrangement of atoms: RbAc3, MgTl3, Cu3Si, YLu3


Lowest-energy products of mixtures of solids, 0 K

HfI4 + 4 Li = Hf + 4 LiI
Formation energies (eV): HfI4 -5.14; Li 0.00; Hf 0.00; LiI -2.82.
ΔE = 1×(0.00) + 4×(-2.82) − 1×(-5.14) − 4×(0.00) = -6.14 ± 0.18 eV

4 SnSe + 4 In = 3 Sn + In4SnSe4
Formation energies (eV): SnSe -0.99; In 0.00; Sn 0.00; In4SnSe4 -5.19.
ΔE = 3×(0.00) + 1×(-5.19) − 4×(-0.99) − 4×(0.00) = -1.23 ± 0.5 eV

PmBr3 + Pb: no products of lower energy found


HfI4 + LaI3: no products of lower energy found

4 CeTe2 + 3 Ni -> 2 Ce2Te3 + Ni3Te2
Formation energies (eV): CeTe2 -4.65; Ni 0.00; Ce2Te3 -8.83; Ni3Te2 -1.33.
ΔE = 2×(-8.83) + 1×(-1.33) − 4×(-4.65) − 3×(0.00) = -0.39 ± 0.6 eV

Dy2Se3 + 2 Rb -> 2 DySe + Rb2Se
Formation energies (eV): Dy2Se3 -10.85; Rb 0.00; DySe -4.10; Rb2Se -3.75.
ΔE = 2×(-4.10) + 1×(-3.75) − 1×(-10.85) − 2×(0.00) = -1.10 ± 0.3 eV


HfI4 + HgI2: no products of lower energy found

GdCl3 + V: no products of lower energy found

CeBr3 + TiBr4: no products of lower energy found


HfI4 + Pb: no products of lower energy found

MoO3 + 2 H2O = MoH4O5
Formation energies (kcal/mol): MoO3 -180; H2O -77; MoH4O5 -335.
ΔE = 1×(-335) − 1×(-180) − 2×(-77) = -1 ± 7 kcal/mol

P3N5 + HoN: no products of lower energy found

TcF4 + 2 Sn = Tc + 2 SnF2
Formation energies (kcal/mol): TcF4 -234.5; Sn 0.0; Tc 0.0; SnF2 -163.1.
ΔE = 1×(0.0) + 2×(-163.1) − 1×(-234.5) − 2×(0.0) ≈ -92 ± 3 kcal/mol

5 Tl2O3 + 6 Nb = 10 Tl + 3 Nb2O5
Formation energies (kcal/mol): Tl2O3 -98; Nb 0; Tl 0; Nb2O5 -459.
ΔE = 10×(0) + 3×(-459) − 5×(-98) − 6×(0) = -887 ± 14 kcal/mol

Na2S + NiS: no products of lower energy found